Relaxed crystal structure (computed, ±0.03 eV per atom)

MgV4O8F4
Space group P1 (No. 1), 17 atoms in the conventional cell
Cell: a = 4.893 Å, b = 5.901 Å, c = 7.243 Å, α = 77.14 °, β = 87.15 °, γ = 88.80 °
Mg ×1 at 0.5006 0.1471 0.6501
V ×1 at 0.6350 0.7874 0.1299
V ×1 at 0.4345 0.6469 0.6102
V ×1 at 0.9211 0.3543 0.9116
V ×1 at 0.1391 0.2213 0.3629
O ×1 at 0.6991 0.7380 0.3541
O ×1 at 0.7371 0.0548 0.0255
O ×1 at 0.2897 0.4242 0.4582
O ×1 at 0.1732 0.5923 0.7637
O ×1 at 0.6802 0.4065 0.7190
O ×1 at 0.7780 0.5403 0.0428
O ×1 at 0.2802 0.9665 0.4744
O ×1 at 0.1962 0.2674 0.1325
F ×1 at 0.6394 0.8441 0.7274
F ×1 at 0.2823 0.7779 0.1133
F ×1 at 0.7766 0.2030 0.4204
F ×1 at 0.1628 0.1529 0.8037
Volume 203.6 Å³ per formula unit, formation energy -44.46 eV per formula unit